## X2AgScI6, X = K, Rb and Cs, space group Fm-3m (No. 225) (computed, ±3 kJ/mol per atom)

| compound | a (Å) | X–I distance (Å) | energy of formation (kJ/mol) |
| --- | --- | --- | --- |
| K2AgScI6 | 11.601 | 4.10 | -1198 |
| Rb2AgScI6 | 11.623 | 4.11 | -1252 |
| Cs2AgScI6 | 11.670 | 4.13 | -1323 |

---

## Cs2MYBr6, M = Cu, Ag and Au, space group Fm-3m (No. 225) (±0.03 eV per atom)

compound: Cs2CuYBr6, Cs2AgYBr6, Cs2AuYBr6
a (Å): 10.874, 11.126, 11.116
volume per formula unit (Å³): 321.5, 344.3, 343.4
M–Br distance (Å): 2.68, 2.81, 2.80
formation energy (eV per formula unit): -18.38, -18.49, -16.77

---

## Z2AgYCl6, Z = K, Rb and Cs, space group Fm-3m (No. 225) (±3 kJ/mol per atom)

compound: K2AgYCl6, Rb2AgYCl6, Cs2AgYCl6
a (Å): 10.521, 10.550, 10.618
volume per formula unit (Å³): 291.1, 293.5, 299.2
Z–Cl distance (Å): 3.72, 3.73, 3.75
energy of formation (kJ/mol): -2006, -2058, -2123